## Crystal structures (computed, ±0.05 eV per atom)

K2HBrO
Space group P2_1/m (No. 11), 10 atoms in the conventional cell
Cell: a = 6.634 Å, b = 4.216 Å, c = 8.374 Å, β = 108.09 °
K ×2 at 0.7888 0.7500 0.5343; neighbours 3 O at 2.54–2.76 Å, 3 Br at 3.31–3.48 Å
K ×2 at 0.2048 0.2500 0.8832; neighbours 2 O at 2.73 Å, 4 Br at 3.29–3.43 Å
H ×2 at 0.6595 0.2500 0.2873; neighbours 1 O at 0.96 Å
Br ×2 at 0.6793 0.2500 0.8002; neighbours 7 K at 3.29–3.48 Å
O ×2 at 0.8122 0.2500 0.3274; neighbours 1 H at 0.96 Å, 5 K at 2.54–2.76 Å
Volume 111.3 Å³ per formula unit, formation energy -8.52 eV per formula unit

KZnH4Br3O2
Space group P2_1/c (No. 14), 44 atoms in the conventional cell
Cell: a = 6.609 Å, b = 12.244 Å, c = 11.004 Å, β = 117.17 °
K ×4 at 0.2294 0.8324 0.9955; neighbours 2 O at 2.73–2.82 Å, 7 Br at 3.33–3.93 Å
Zn ×4 at 0.4973 0.9251 0.7409; neighbours 1 O at 2.02 Å, 3 Br at 2.37–2.39 Å
H ×4 at 0.2775 0.2629 0.7937; neighbours 1 O at 0.99 Å
H ×4 at 0.3685 0.3393 0.9235; neighbours 1 O at 0.97 Å
H ×4 at 0.9903 0.1365 0.7108; neighbours 1 O at 0.97 Å
H ×4 at 0.1307 0.1355 0.6321; neighbours 1 O at 0.97 Å
Br ×4 at 0.2714 0.3969 0.5202; neighbours 1 Zn at 2.39 Å, 3 K at 3.33–3.47 Å
Br ×4 at 0.8950 0.3922 0.8321; neighbours 1 Zn at 2.37 Å, 2 K at 3.39–3.64 Å
Br ×4 at 0.5713 0.1001 0.6728; neighbours 1 Zn at 2.39 Å, 2 K at 3.37–3.93 Å
O ×4 at 0.5946 0.8104 0.6460; neighbours 2 H at 0.97–0.99 Å, 1 Zn at 2.02 Å, 1 K at 2.82 Å
O ×4 at 0.9283 0.6839 0.8222; neighbours 2 H at 0.97 Å, 1 K at 2.73 Å
Volume 198.0 Å³ per formula unit, formation energy -14.28 eV per formula unit

KZnH6Br3
Space group P-1 (No. 2), 44 atoms in the conventional cell
Cell: a = 6.211 Å, b = 11.586 Å, c = 12.852 Å, α = 89.98 °, β = 89.96 °, γ = 78.62 °
K ×2 at 0.0882 0.2121 0.1470; neighbours 3 H at 2.86–2.88 Å, 6 Br at 3.35–3.53 Å
K ×2 at 0.4117 0.2878 0.6469; neighbours 3 H at 2.86–2.88 Å, 6 Br at 3.35–3.53 Å
Zn ×2 at 0.5226 0.9052 0.1007; neighbours 4 Br at 2.34–2.51 Å
Zn ×2 at 0.9781 0.5950 0.6006; neighbours 4 Br at 2.34–2.51 Å
H ×2 at 0.7653 0.3751 0.9974; neighbours 1 H at 0.74 Å
H ×2 at 0.7331 0.1236 0.4967; neighbours 1 H at 0.74 Å
H ×2 at 0.8264 0.9004 0.3509; neighbours 1 K at 2.87 Å
H ×2 at 0.6765 0.5982 0.8509; neighbours 1 K at 2.87 Å
H ×2 at 0.7886 0.9061 0.4061; neighbours 1 K at 2.86 Å
H ×2 at 0.7139 0.5928 0.9062; neighbours 1 K at 2.86 Å
H ×2 at 0.2695 0.5952 0.9526; neighbours 1 H at 0.74 Å
H ×2 at 0.2324 0.9062 0.4531; neighbours 1 H at 0.74 Å
H ×2 at 0.7839 0.1637 0.3101
H ×2 at 0.7148 0.3361 0.8106
H ×2 at 0.8834 0.1170 0.3193; neighbours 1 K at 2.88 Å
H ×2 at 0.6145 0.3821 0.8202; neighbours 1 K at 2.88 Å
Br ×2 at 0.6383 0.0986 0.0761; neighbours 2 Zn at 2.49–2.51 Å, 2 K at 3.44–3.53 Å
Br ×2 at 0.8618 0.4015 0.5765; neighbours 2 Zn at 2.49–2.51 Å, 2 K at 3.44–3.53 Å
Br ×2 at 0.2490 0.5651 0.7298; neighbours 1 Zn at 2.34 Å, 2 K at 3.35–3.38 Å
Br ×2 at 0.2518 0.9351 0.2302; neighbours 1 Zn at 2.34 Å, 2 K at 3.35–3.38 Å
Br ×2 at 0.6837 0.7544 0.6152; neighbours 1 Zn at 2.34 Å, 2 K at 3.42–3.47 Å
Br ×2 at 0.8170 0.7458 0.1152; neighbours 1 Zn at 2.34 Å, 2 K at 3.42–3.47 Å
Volume 226.7 Å³ per formula unit, formation energy -7.27 eV per formula unit

LaHBr2
Space group P6_3/mmc (No. 194), 8 atoms in the conventional cell
Cell: a = 4.081 Å, c = 13.886 Å
La ×2 at 0.0000 0.0000 0.2500; neighbours 3 H at 2.36 Å, 6 Br at 3.05 Å
H ×2 at 0.3333 0.6667 0.7500; neighbours 3 La at 2.36 Å
Br ×4 at 0.3333 0.6667 0.1103; neighbours 3 La at 3.05 Å
Volume 100.1 Å³ per formula unit, formation energy -7.22 eV per formula unit

---

## Crystal structure (±1.2 kcal/mol per atom)

### LiH2BrO5
Space group Cc (No. 9), 72 atoms in the conventional cell
Cell: a = 18.300 Å, b = 4.769 Å, c = 10.072 Å, β = 109.33 °
Li ×4 at 0.7469 0.7617 0.9954; neighbours 6 O at 2.00–2.45 Å
Li ×4 at 0.5007 0.2403 0.7521; neighbours 4 O at 1.93 Å
H ×4 at 0.5840 0.2182 0.3278; neighbours 1 O at 0.97 Å
H ×4 at 0.9162 0.7167 0.1718; neighbours 1 O at 0.97 Å
H ×4 at 0.6657 0.6415 0.5502; neighbours 1 O at 0.98 Å
H ×4 at 0.8377 0.1376 0.9521; neighbours 1 O at 0.98 Å
Br ×4 at 0.8424 0.7998 0.7729; neighbours 4 O at 1.63–2.07 Å
Br ×4 at 0.6583 0.3015 0.7260; neighbours 4 O at 1.63–2.09 Å
O ×4 at 0.8316 0.9342 0.9392; neighbours 1 H at 0.98 Å, 1 Br at 1.86 Å, 1 Li at 2.00 Å
O ×4 at 0.6681 0.4370 0.5597; neighbours 1 H at 0.98 Å, 1 Br at 1.86 Å, 1 Li at 2.00 Å
O ×4 at 0.7696 0.9743 0.6682; neighbours 1 Br at 1.63 Å, 1 Li at 2.08 Å
O ×4 at 0.7306 0.4769 0.8312; neighbours 1 Br at 1.63 Å, 1 Li at 2.08 Å
O ×4 at 0.8476 0.5900 0.5960; neighbours 1 O at 1.45 Å, 1 Br at 2.07 Å, 1 Li at 2.45 Å
O ×4 at 0.6544 0.0836 0.9037; neighbours 1 O at 1.45 Å, 1 Br at 2.09 Å, 1 Li at 2.25 Å
O ×4 at 0.9222 0.9777 0.7862; neighbours 1 Br at 1.65 Å, 1 Li at 1.95 Å
O ×4 at 0.5784 0.4758 0.7150; neighbours 1 Br at 1.65 Å, 1 Li at 1.94 Å
O ×4 at 0.5766 0.9704 0.8579; neighbours 1 H at 0.97 Å, 1 O at 1.45 Å, 1 Li at 1.93 Å
O ×4 at 0.9249 0.4725 0.6441; neighbours 1 H at 0.97 Å, 1 O at 1.45 Å, 1 Li at 1.93 Å
Volume 103.7 Å³ per formula unit, formation energy -117 kcal/mol